Crystal structures (computed, ±0.05 eV/atom)

CaMg14Ti
Space group P-6m2 (No. 187), 16 atoms in the conventional cell
Cell: a = 6.480 Å, c = 10.245 Å
Ca ×1 at 0.0000 0.0000 0.0000
Mg ×3 at 0.0093 0.5046 0.0000
Mg ×3 at 0.9981 0.4991 0.5000
Mg ×6 at 0.1652 0.8348 0.2628
Mg ×2 at 0.6667 0.3333 0.2448
Ti ×1 at 0.0000 0.0000 0.5000
Volume 372.5 Å³ per formula unit, formation energy 0.061 eV/atom

LiCu2PO4
Space group I-4 (No. 82), 16 atoms in the conventional cell
Cell: a = 4.479 Å, c = 8.372 Å
Li ×2 at 0.0000 0.5000 0.2500
Cu ×2 at 0.5000 0.0000 0.2500
Cu ×2 at 0.5000 0.5000 0.0000
P ×2 at 0.5000 0.5000 0.5000
O ×8 at 0.1812 0.2130 0.1074
Volume 84.0 Å³ per formula unit, formation energy -1.836 eV/atom